Crystal structures (computed, from a machine-learned potential, ±0.7 kcal/mol per atom)

### Eu2DySbO6
Space group Fm-3m (No. 225), 40 atoms in the conventional cell
Cell: a = 8.275 Å
Eu ×8 at 0.7500 0.7500 0.2500; neighbours 12 O at 2.93 Å
Dy ×4 at 0.0000 0.0000 0.0000; neighbours 6 O at 2.18 Å
Sb ×4 at 0.5000 0.0000 0.0000; neighbours 6 O at 1.96 Å
O ×24 at 0.7636 0.0000 0.5000; neighbours 1 Sb at 1.96 Å, 1 Dy at 2.18 Å, 4 Eu at 2.93 Å
Volume 141.7 Å³ per formula unit, formation energy -682 kcal/mol
Same arrangement of atoms: K2BiAuBr6, Rb2AgAsF6, Cs2LiMoI6, Cs2RbLaCl6

---

### SrEuDySbO6
Space group F-43m (No. 216), 40 atoms in the conventional cell
Cell: a = 8.279 Å
Sr ×4 at 0.7500 0.7500 0.2500; neighbours 12 O at 2.93 Å
Eu ×4 at 0.2500 0.7500 0.2500; neighbours 12 O at 2.93 Å
Dy ×4 at 0.0000 0.0000 0.5000; neighbours 6 O at 2.18 Å
Sb ×4 at 0.0000 0.0000 0.0000; neighbours 6 O at 1.96 Å
O ×24 at 0.7636 0.0000 0.0000; neighbours 1 Sb at 1.96 Å, 1 Dy at 2.18 Å, 2 Eu at 2.93 Å, 2 Sr at 2.93 Å
Volume 141.9 Å³ per formula unit, formation energy -684 kcal/mol
Same arrangement of atoms: NaPrDyFeO6, BaCaGaBiO6, SrZnLaNbO6, BaNdHfZrO6

---

### SrEuDyWO6
Space group F-43m (No. 216), 40 atoms in the conventional cell
Cell: a = 8.268 Å
Sr ×4 at 0.2500 0.7500 0.2500; neighbours 12 O at 2.93 Å
Eu ×4 at 0.2500 0.7500 0.7500; neighbours 12 O at 2.93 Å
Dy ×4 at 0.0000 0.5000 0.5000; neighbours 6 O at 2.19 Å
W ×4 at 0.0000 0.0000 0.5000; neighbours 6 O at 1.95 Å
O ×24 at 0.2645 0.5000 0.5000; neighbours 1 W at 1.95 Å, 1 Dy at 2.19 Å, 2 Eu at 2.93 Å, 2 Sr at 2.93 Å
Volume 141.3 Å³ per formula unit, formation energy -704 kcal/mol
Same arrangement of atoms: NaPrHfTiO6, NaNdHfTiO6, SrEuFeHfO6, PbLaAlTiO6